Polymorphs of EuNi10P6 (computed, machine-learned potential, ±11 kJ/mol)

A) Pnma, 221.8 Å³ per formula unit, relative energy 0.1 kJ/mol; a = 15.823 Å, b = 6.470 Å, c = 8.667 Å
   Eu: 12 P at 3.14–3.74 Å, 16 Ni at 3.34–3.79 Å
   Ni: 4 P at 2.16–2.57 Å, 4 to 9 Ni at 2.46–3.05 Å, 1 to 3 Eu at 3.34–3.79 Å
   P: 6 to 8 Ni at 2.16–2.57 Å, 1 to 3 Eu at 3.14–3.74 Å

B) Cmce, 222.0 Å³ per formula unit, relative energy 0.0 kJ/mol; a = 6.435 Å, b = 15.911 Å, c = 8.671 Å
   Eu: 12 P at 3.17–3.70 Å, 16 Ni at 3.37–3.76 Å
   Ni: 4 P at 2.16–2.42 Å, 4 to 9 Ni at 2.46–3.08 Å, 1 to 3 Eu at 3.37–3.76 Å
   P: 6 to 8 Ni at 2.16–2.42 Å, 1 to 3 Eu at 3.17–3.70 Å